## Mixtures of solids and their lowest-energy products at 0 K (computed)

RbCl + Cd: no products of lower energy found
15 DyCl3 + 8 Tb → 3 Dy5Cl11 + 4 Tb2Cl3   -67 ± 18 kcal/mol
CrTe3 + 2 Gd → Cr + Gd2Te3   -168 ± 5 kcal/mol


AsF5 + TaF5: no products of lower energy found
PbI2 + NiI2: no products of lower energy found
IrBr3 + 3 Rb -> Ir + 3 RbBr   -1023 ± 13 kJ/mol
2 CrBr3 + Fe -> 2 CrBr2 + FeBr2   -38 ± 17 kJ/mol


SrTe + Pd: no products of lower energy found
3 PdI2 + 7 Tl ⟶ 6 TlI + Pd3Tl   -6.61 ± 0.3 eV
FeBr3 + KBr ⟶ KFeBr4   -0.26 ± 0.04 eV
9 La2S3 + 5 Al2S3 ⟶ 2 La9Al5S21   -2.87 ± 0.9 eV
6 Yb2Se3 + Ir ⟶ IrSe2 + 4 Yb3Se4   -0.36 ± 1.2 eV
EuBr2 + AcBr3: no products of lower energy found